# Lowest-energy products of mixtures of solids, 0 K (computed, from a machine-learned potential)

BaCl2 + EuCl2: no products of lower energy found
Al2O3 + Au: no products of lower energy found
BaS + 2 Ga2S3 = BaGa4S7   -24 ± 6 kcal/mol
As2Se3 + PbSe: no products of lower energy found
BeI2 + 2 Rb = Be + 2 RbI   -109 ± 2 kcal/mol
NdBr3 + Cd: no products of lower energy found
PCl3 + Y = P + YCl3   -167 ± 2 kcal/mol
5 RuF3 + 3 Nb = 5 Ru + 3 NbF5   -552 ± 10 kcal/mol

* * *

3 CoS + 2 Tm → 3 Co + Tm2S3
Formation energies (kcal/mol): CoS -20; Tm 0; Co 0; Tm2S3 -273.
ΔE = 3×(0) + 1×(-273) − 3×(-20) − 2×(0) = -213 ± 6 kcal/mol

Cs2Se + In2Se3 → 2 CsInSe2
Formation energies (kcal/mol): Cs2Se -89.4; In2Se3 -76.0; CsInSe2 -105.6.
ΔE = 2×(-105.6) − 1×(-89.4) − 1×(-76.0) ≈ -46 ± 6 kcal/mol

* * *

BeO + Ru: no products of lower energy found

CsI + Bi: no products of lower energy found

6 PrI3 + Y -> 3 Pr2I5 + YI3
Formation energies (eV): PrI3 −6.168; Y 0.000; Pr2I5 −11.202; YI3 −6.544.
ΔE = 3×(−11.202) + 1×(−6.544) − 6×(−6.168) − 1×(0.000) ≈ −3.14 ± 0.5 eV

BaO + Pr2O3 -> BaPr2O4
Formation energies (eV): BaO −5.7293; Pr2O3 −18.6340; BaPr2O4 −24.5377.
ΔE = 1×(−24.5377) − 1×(−5.7293) − 1×(−18.6340) ≈ −0.17 ± 0.12 eV